Relaxed crystal structures (computed, ±0.05 eV per atom)

### Na3Ga4P3S3O24
Space group P1 (No. 1), 111 atoms in the conventional cell
Cell: a = 8.387 Å, b = 8.399 Å, c = 21.526 Å, α = 90.18 °, β = 90.50 °, γ = 119.90 °
Na: neighbours 6 to 8 O at 2.21–3.04 Å
Ga: neighbours 6 O at 1.83–2.26 Å
P: neighbours 4 O at 1.51–1.54 Å
S: neighbours 4 O at 1.45–1.48 Å
O: neighbours 0 to 1 P at 1.51–1.54 Å, 1 Ga at 1.83–2.26 Å, 0 to 2 Na at 2.21–3.04 Å, 0 to 1 S at 1.45–1.48 Å
Volume 438.2 Å³ per formula unit, formation energy −80.39 eV per formula unit

### Fe4VN4
Space group P-1 (No. 2), 18 atoms in the conventional cell
Cell: a = 5.068 Å, b = 5.074 Å, c = 7.812 Å, α = 81.55 °, β = 72.82 °, γ = 69.83 °
V ×2 at 0.5955 0.7450 0.2322
Fe ×2 at 0.8729 0.7241 0.7827
Fe ×2 at 0.2531 0.7615 0.9671
Fe ×2 at 0.0432 0.7591 0.4045
Fe ×2 at 0.5602 0.2504 0.3875
N ×2 at 0.2995 0.0054 0.3986
N ×2 at 0.8270 0.8335 0.0163
N ×2 at 0.3830 0.5294 0.1894
N ×2 at 0.2062 0.4816 0.6058
Volume 90.0 Å³ per formula unit, formation energy −0.86 eV per formula unit